Crystal structures (computed, machine-learned potential, ±0.7 kcal/mol per atom)

LiCo2OF3
Space group C2/m (No. 12), 28 atoms in the conventional cell
Cell: a = 10.179 Å, b = 6.025 Å, c = 6.030 Å, β = 124.71 °
Li ×2 at 0.5000 0.5000 0.5000; neighbours 2 O at 2.02 Å, 4 F at 2.11 Å
Li ×2 at 0.5000 0.5000 0.0000; neighbours 6 F at 1.99–2.03 Å
Co ×4 at 0.8608 0.5000 0.0699; neighbours 1 O at 1.87 Å, 3 F at 1.98 Å
Co ×4 at 0.7500 0.2500 0.5000; neighbours 2 O at 1.94 Å, 4 F at 2.12–2.16 Å
O ×4 at 0.7404 0.5000 0.6937; neighbours 3 Co at 1.87–1.94 Å, 1 Li at 2.02 Å
F ×4 at 0.7383 0.5000 0.2333; neighbours 3 Co at 1.98–2.16 Å, 1 Li at 1.99 Å
F ×8 at 0.4974 0.7352 0.2395; neighbours 2 Co at 1.98–2.12 Å, 2 Li at 2.03–2.11 Å
Volume 76.0 Å³ per formula unit, formation energy -350 kcal/mol

Li8CoO5F
Space group P1 (No. 1), 30 atoms in the conventional cell
Cell: a = 5.345 Å, b = 5.682 Å, c = 8.405 Å, α = 98.28 °, β = 94.50 °, γ = 92.32 °
Li ×1 at 0.6588 0.7613 0.1317; neighbours 3 O at 1.86–2.01 Å, 1 F at 1.87 Å
Li ×1 at 0.1409 0.2712 0.6225; neighbours 3 O at 1.89–2.03 Å, 1 F at 1.90 Å
Li ×1 at 0.8302 0.4049 0.0620; neighbours 4 O at 1.87–2.09 Å
Li ×1 at 0.3341 0.9085 0.5666; neighbours 4 O at 1.88–2.08 Å
Li ×1 at 0.3216 0.5558 0.2063; neighbours 4 O at 1.90–2.06 Å
Li ×1 at 0.7985 0.0645 0.7005; neighbours 4 O at 1.87–2.05 Å
Li ×1 at 0.4992 0.8480 0.8759; neighbours 4 O at 1.97–2.33 Å, 1 F at 2.15 Å
Li ×1 at 0.9956 0.3387 0.3587; neighbours 4 O at 2.02–2.17 Å, 1 F at 2.09 Å
Li ×1 at 0.4853 0.1759 0.1357; neighbours 4 O at 1.99–2.26 Å
Li ×1 at 0.9767 0.6819 0.6472; neighbours 4 O at 1.97–2.38 Å
Li ×1 at 0.6878 0.4475 0.7878; neighbours 3 O at 1.90–2.02 Å, 1 F at 1.94 Å
Li ×1 at 0.2028 0.9431 0.2860; neighbours 3 O at 1.89–2.11 Å, 1 F at 1.90 Å
Li ×1 at 0.1599 0.5853 0.9549; neighbours 1 F at 1.86 Å, 3 O at 1.86–1.96 Å
Li ×1 at 0.6539 0.0836 0.4427; neighbours 1 F at 1.86 Å, 3 O at 1.87–1.99 Å
Li ×1 at 0.3551 0.2332 0.8719; neighbours 3 O at 1.82–1.95 Å, 1 F at 1.86 Å
Li ×1 at 0.8673 0.7201 0.3797; neighbours 3 O at 1.86–1.92 Å, 1 F at 1.88 Å
Co ×1 at 0.0113 0.0003 0.9638; neighbours 5 O at 1.88–2.20 Å
Co ×1 at 0.5104 0.4988 0.4738; neighbours 5 O at 1.88–2.09 Å
O ×1 at 0.6642 0.4789 0.2511; neighbours 6 Li at 1.87–2.16 Å, 1 Co at 2.09 Å
O ×1 at 0.1454 0.9930 0.7500; neighbours 6 Li at 1.86–2.33 Å, 1 Co at 1.98 Å
O ×1 at 0.8362 0.7021 0.9423; neighbours 5 Li at 1.88–2.09 Å, 1 Co at 1.88 Å
O ×1 at 0.3321 0.2008 0.4429; neighbours 5 Li at 1.87–2.10 Å, 1 Co at 1.88 Å
O ×1 at 0.3315 0.8445 0.0843; neighbours 6 Li at 1.86–2.06 Å, 1 Co at 2.20 Å
O ×1 at 0.8066 0.3535 0.5792; neighbours 6 Li at 1.89–2.17 Å, 1 Co at 2.02 Å
O ×1 at 0.6814 0.1615 0.9055; neighbours 6 Li at 1.82–2.26 Å, 1 Co at 2.08 Å
O ×1 at 0.2028 0.6490 0.4134; neighbours 6 Li at 1.86–2.38 Å, 1 Co at 1.95 Å
O ×1 at 0.1616 0.2983 0.0591; neighbours 1 Co at 1.88 Å, 5 Li at 1.90–1.99 Å
O ×1 at 0.6638 0.7994 0.5559; neighbours 5 Li at 1.87–1.99 Å, 1 Co at 1.88 Å
F ×1 at 0.3323 0.5045 0.7730; neighbours 5 Li at 1.86–2.15 Å
F ×1 at 0.8527 0.9917 0.2755; neighbours 5 Li at 1.86–2.09 Å
Volume 125.7 Å³ per formula unit, formation energy -708 kcal/mol

LiCo2OF3
Space group R3m (No. 160), 42 atoms in the conventional cell
Cell: a = 5.958 Å, c = 14.817 Å
Li ×3 at 0.3333 0.6667 0.1645; neighbours 6 F at 1.99–2.05 Å
Li ×3 at 0.0000 0.0000 0.1387; neighbours 1 O at 1.91 Å, 3 F at 1.94 Å
Co ×9 at 0.4960 0.9919 0.0010; neighbours 2 O at 1.95–1.98 Å, 4 F at 2.11–2.15 Å
Co ×3 at 0.6667 0.3333 0.1898; neighbours 1 O at 1.88 Å, 3 F at 1.98 Å
O ×3 at 0.6667 0.3333 0.0627; neighbours 4 Co at 1.88–1.98 Å
O ×3 at 0.0000 0.0000 0.2679; neighbours 1 Li at 1.91 Å, 3 Co at 1.95 Å
F ×9 at 0.4934 0.5066 0.2467; neighbours 3 Co at 1.98–2.15 Å, 1 Li at 2.05 Å
F ×9 at 0.1740 0.3480 0.0889; neighbours 2 Li at 1.94–1.99 Å, 2 Co at 2.11 Å
Volume 75.9 Å³ per formula unit, formation energy -354 kcal/mol
Same arrangement of atoms: LiMn2OF3

Li5Co7O3F13
Space group P1 (No. 1), 28 atoms in the conventional cell
Cell: a = 5.960 Å, b = 5.990 Å, c = 10.348 Å, α = 90.14 °, β = 106.44 °, γ = 119.68 °
Li ×1 at 0.5139 0.2674 0.7514; neighbours 1 O at 1.94 Å, 5 F at 2.00–2.18 Å
Li ×1 at 0.0972 0.3005 0.4338; neighbours 1 O at 1.90 Å, 3 F at 1.92–1.98 Å
Li ×1 at 0.8822 0.6882 0.5637; neighbours 4 F at 1.92–1.98 Å
Li ×1 at 0.9992 0.7542 0.2540; neighbours 6 F at 2.00–2.08 Å
Li ×1 at 0.8765 0.1899 0.0635; neighbours 4 F at 1.93–2.04 Å
Co ×1 at 0.1024 0.7803 0.9258; neighbours 2 O at 1.87–1.90 Å, 2 F at 2.01–2.04 Å
Co ×1 at 0.5204 0.5168 0.9934; neighbours 2 O at 1.94–1.99 Å, 4 F at 2.07–2.17 Å
Co ×1 at 0.0069 0.2625 0.7520; neighbours 1 O at 1.94 Å, 5 F at 2.05–2.11 Å
Co ×1 at 0.5035 0.7421 0.7578; neighbours 2 O at 1.95–2.01 Å, 4 F at 2.09–2.14 Å
Co ×1 at 0.4954 0.0050 0.4952; neighbours 1 O at 1.95 Å, 5 F at 2.03–2.13 Å
Co ×1 at 0.5154 0.7684 0.2589; neighbours 1 O at 1.93 Å, 5 F at 2.06–2.12 Å
Co ×1 at 0.5145 0.2518 0.2584; neighbours 1 O at 1.93 Å, 5 F at 2.06–2.13 Å
O ×1 at 0.2562 0.5989 0.8715; neighbours 4 Co at 1.90–2.01 Å
O ×1 at 0.7218 0.6081 0.8655; neighbours 3 Co at 1.87–1.95 Å, 1 Li at 1.94 Å
O ×1 at 0.7097 0.1074 0.3718; neighbours 1 Li at 1.90 Å, 3 Co at 1.93–1.95 Å
F ×1 at 0.2576 0.1322 0.8689; neighbours 3 Co at 2.01–2.17 Å, 1 Li at 2.07 Å
F ×1 at 0.2475 0.3663 0.6300; neighbours 2 Li at 1.92–2.06 Å, 2 Co at 2.05–2.14 Å
F ×1 at 0.7369 0.3563 0.6266; neighbours 2 Li at 1.94–2.00 Å, 2 Co at 2.06–2.08 Å
F ×1 at 0.7467 0.1234 0.8655; neighbours 2 Li at 1.94–2.08 Å, 2 Co at 2.06–2.09 Å
F ×1 at 0.7506 0.8949 0.6315; neighbours 1 Li at 1.98 Å, 3 Co at 2.08–2.13 Å
F ×1 at 0.2793 0.8798 0.6270; neighbours 2 Li at 1.94–2.18 Å, 2 Co at 2.03–2.09 Å
F ×1 at 0.2388 0.1108 0.3664; neighbours 2 Li at 1.94–2.00 Å, 2 Co at 2.08 Å
F ×1 at 0.2479 0.8772 0.1336; neighbours 3 Co at 2.04–2.13 Å, 1 Li at 2.06 Å
F ×1 at 0.2425 0.6382 0.3683; neighbours 2 Li at 1.98–2.00 Å, 2 Co at 2.08–2.10 Å
F ×1 at 0.7520 0.8655 0.1333; neighbours 2 Li at 1.93–2.03 Å, 2 Co at 2.06–2.09 Å
F ×1 at 0.7484 0.6258 0.3679; neighbours 2 Li at 1.92–2.02 Å, 2 Co at 2.06 Å
F ×1 at 0.2925 0.3982 0.1355; neighbours 1 Li at 2.04 Å, 3 Co at 2.08–2.17 Å
F ×1 at 0.7441 0.3900 0.1290; neighbours 2 Li at 1.94–2.08 Å, 2 Co at 2.07 Å
Volume 303.3 Å³ per formula unit, formation energy -1509 kcal/mol

LiCo2OF3
Space group Pnma (No. 62), 28 atoms in the conventional cell
Cell: a = 10.152 Å, b = 5.995 Å, c = 5.013 Å
Li ×4 at 0.9103 0.2500 0.4708; neighbours 1 O at 1.82 Å, 3 F at 1.90–1.92 Å
Co ×4 at 0.5000 0.5000 0.5000; neighbours 2 O at 1.93 Å, 4 F at 2.18 Å
Co ×4 at 0.7597 0.7500 0.4956; neighbours 1 O at 1.94 Å, 5 F at 2.02–2.20 Å
O ×4 at 0.5862 0.7500 0.3334; neighbours 1 Li at 1.82 Å, 3 Co at 1.93 Å
F ×4 at 0.0745 0.2500 0.2824; neighbours 1 Li at 1.92 Å, 3 Co at 2.02–2.20 Å
F ×8 at 0.8330 0.4869 0.2739; neighbours 1 Li at 1.90 Å, 3 Co at 2.07–2.20 Å
Volume 76.3 Å³ per formula unit, formation energy -351 kcal/mol

LiCo6O2F10
Space group P1 (No. 1), 19 atoms in the conventional cell
Cell: a = 5.146 Å, b = 5.159 Å, c = 9.345 Å, α = 95.29 °, β = 94.95 °, γ = 101.15 °
Li ×1 at 0.3093 0.6884 0.6659; neighbours 4 F at 1.84–1.89 Å
Co ×1 at 0.0039 0.9948 0.0055; neighbours 1 O at 1.96 Å, 5 F at 1.98–2.16 Å
Co ×1 at 0.0068 0.9962 0.3284; neighbours 1 O at 1.96 Å, 5 F at 1.98–2.16 Å
Co ×1 at 0.9689 0.0300 0.6666; neighbours 6 F at 2.01–2.03 Å
Co ×1 at 0.4372 0.5681 0.1651; neighbours 2 O at 1.76 Å, 3 F at 1.95–2.32 Å
Co ×1 at 0.5154 0.3421 0.8787; neighbours 1 O at 1.89 Å, 3 F at 1.92–1.99 Å
Co ×1 at 0.6589 0.4831 0.4531; neighbours 1 O at 1.89 Å, 3 F at 1.92–1.97 Å
O ×1 at 0.7000 0.6990 0.3010; neighbours 3 Co at 1.76–1.96 Å
O ×1 at 0.3016 0.3005 0.0323; neighbours 3 Co at 1.76–1.96 Å
F ×1 at 0.8441 0.1556 0.1676; neighbours 2 Co at 1.98 Å
F ×1 at 0.8023 0.1674 0.8372; neighbours 3 Co at 1.92–2.16 Å
F ×1 at 0.8329 0.1977 0.4971; neighbours 3 Co at 1.92–2.16 Å
F ×1 at 0.6783 0.6958 0.9845; neighbours 3 Co at 1.99–2.25 Å
F ×1 at 0.6608 0.7133 0.6323; neighbours 1 Li at 1.84 Å, 2 Co at 1.96–2.02 Å
F ×1 at 0.2856 0.3387 0.7005; neighbours 1 Li at 1.84 Å, 2 Co at 1.95–2.03 Å
F ×1 at 0.3058 0.3186 0.3502; neighbours 3 Co at 1.97–2.32 Å
F ×1 at 0.1904 0.8101 0.1657; neighbours 3 Co at 1.95–2.11 Å
F ×1 at 0.1723 0.8687 0.8186; neighbours 1 Li at 1.89 Å, 2 Co at 2.03–2.12 Å
F ×1 at 0.1310 0.8262 0.5140; neighbours 1 Li at 1.89 Å, 2 Co at 2.03–2.12 Å
Volume 241.0 Å³ per formula unit, formation energy -899 kcal/mol